## Crystal structures of DyGa3 (computed, machine-learned potential, ±0.6 kcal/mol)

a) P6_3/mmc, 74.6 Å³ per formula unit, energy above the lowest 0.1 kcal/mol
   Dy: 12 Ga at 2.95–3.06 Å, 6 Dy at 4.22 Å
   Dy: 12 Ga at 3.01–3.06 Å, 8 Dy at 4.22–4.62 Å
   Dy: 12 Ga at 2.96–3.07 Å, 7 Dy at 4.07–4.47 Å
   Ga: 6 Ga at 2.73–2.85 Å, 4 Dy at 3.02–3.06 Å
   Ga: 6 Ga at 2.82–2.98 Å, 4 Dy at 2.95–3.06 Å
   Ga: 6 Ga at 2.69–2.84 Å, 4 Dy at 2.96–3.07 Å
b) R-3m, 74.7 Å³ per formula unit, energy above the lowest 0.0 kcal/mol
   Dy: 12 Ga at 2.96–3.07 Å, 7 Dy at 4.08–4.39 Å
   Dy: 12 Ga at 2.96–3.06 Å, 7 Dy at 4.23–4.39 Å
   Ga: 6 Ga at 2.68–2.84 Å, 4 Dy at 2.96–3.07 Å
   Ga: 6 Ga at 2.84–3.02 Å, 4 Dy at 2.99–3.06 Å
c) P6_3/mmc, 74.9 Å³ per formula unit, energy above the lowest 0.2 kcal/mol
   Dy: 12 Ga at 3.00–3.10 Å, 8 Dy at 4.23–4.51 Å
   Ga: 6 Ga at 2.76 Å, 4 Dy at 3.00–3.10 Å
d) Pm-3m, 74.7 Å³ per formula unit, energy above the lowest 0.5 kcal/mol
   Dy: 12 Ga at 2.98 Å, 6 Dy at 4.21 Å
   Ga: 8 Ga at 2.98 Å, 4 Dy at 2.98 Å


## Relaxed crystal structure (±0.05 eV per atom)

### Dy3NiGe2
Space group Pnma (No. 62), 24 atoms in the conventional cell
Cell: a = 11.324 Å, b = 4.142 Å, c = 11.139 Å
Dy ×4 at 0.5556 0.7500 0.3736; neighbours 1 Ni at 2.82 Å, 5 Ge at 2.96–3.13 Å, 11 Dy at 3.72–4.14 Å
Dy ×4 at 0.7191 0.7500 0.6983; neighbours 2 Ni at 2.80 Å, 5 Ge at 2.97–3.53 Å, 10 Dy at 3.39–4.14 Å
Dy ×4 at 0.8793 0.7500 0.4416; neighbours 3 Ni at 2.94–2.96 Å, 5 Ge at 2.96–3.04 Å, 9 Dy at 3.39–4.14 Å
Ni ×4 at 0.6284 0.7500 0.1317; neighbours 3 Ge at 2.48 Å, 6 Dy at 2.80–2.96 Å
Ge ×4 at 0.9813 0.7500 0.6866; neighbours 2 Ni at 2.49 Å, 7 Dy at 2.96–2.98 Å
Ge ×4 at 0.8073 0.7500 0.0027; neighbours 1 Ni at 2.48 Å, 8 Dy at 2.96–3.53 Å
Volume 130.6 Å³ per formula unit, formation energy -5.30 eV per formula unit


Dy2CoGe4
Space group Amm2 (No. 38), 14 atoms in the conventional cell
Cell: a = 4.035 Å, b = 4.108 Å, c = 15.815 Å
Dy ×2; neighbours 10 Ge at 2.95–3.14 Å, 1 Co at 3.24 Å, 6 Dy at 3.89–4.11 Å
Dy ×2; neighbours 10 Ge at 3.03–3.30 Å, 4 Co at 3.17 Å, 6 Dy at 3.89–4.11 Å
Co ×2; neighbours 5 Ge at 2.29–2.33 Å, 5 Dy at 3.17–3.24 Å
Ge ×2; neighbours 2 Co at 2.33 Å, 4 Ge at 2.88 Å, 4 Dy at 2.97–3.16 Å
Ge ×2; neighbours 2 Co at 2.30 Å, 4 Ge at 2.88 Å, 4 Dy at 2.95–3.18 Å
Ge ×2; neighbours 1 Co at 2.29 Å, 2 Ge at 2.59 Å, 6 Dy at 3.03–3.14 Å
Ge ×2; neighbours 2 Ge at 2.59 Å, 6 Dy at 2.98–3.30 Å
Volume 131.1 Å³ per formula unit, formation energy -5.03 eV per formula unit